Crystal structures (computed, ±1.2 kcal/mol per atom)

MnN
Space group Fm-3m (No. 225), 8 atoms in the conventional cell
Cell: a = 4.183 Å
Mn ×4; neighbours 6 N at 2.09 Å
N ×4; neighbours 6 Mn at 2.09 Å
Volume 18.3 Å³ per formula unit, formation energy −16 kcal/mol
Same arrangement of atoms: LaSe, CuI, NaBr, AuN

Mn2N
Space group P-3m1 (No. 164), 3 atoms in the conventional cell
Cell: a = 2.838 Å, c = 4.450 Å
Mn ×2; neighbours 3 N at 2.00 Å, 6 Mn at 2.72–2.81 Å
N ×1; neighbours 6 Mn at 2.00 Å
Volume 31.0 Å³ per formula unit, formation energy −20 kcal/mol